Crystal structures (computed, ±0.7 kcal/mol per atom)

### MgMn5FeO12
Space group P1 (No. 1), 19 atoms in the conventional cell
Cell: a = 4.972 Å, b = 4.972 Å, c = 9.534 Å, α = 95.59 °, β = 95.57 °, γ = 118.99 °
Mg ×1 at 0.4234 0.7655 0.2519
Mn ×1 at 0.1636 0.8363 0.5131
Mn ×1 at 0.6629 0.3386 0.9925
Mn ×1 at 0.3216 0.6640 0.9705
Mn ×1 at 0.8340 0.1762 0.5215
Mn ×1 at 0.4943 0.5056 0.5131
Fe ×1 at 0.9956 0.0049 0.9917
O ×1 at 0.3101 0.9801 0.8854
O ×1 at 0.0498 0.6963 0.0974
O ×1 at 0.4945 0.8360 0.6200
O ×1 at 0.8684 0.5526 0.6112
O ×1 at 0.1609 0.5025 0.3953
O ×1 at 0.7793 0.8010 0.4066
O ×1 at 0.4586 0.1209 0.4066
O ×1 at 0.9477 0.3068 0.8846
O ×1 at 0.6186 0.6156 0.8851
O ×1 at 0.6691 0.0244 0.0980
O ×1 at 0.3815 0.4065 0.0975
O ×1 at 0.2096 0.2099 0.6111
Volume 202.3 Å³ per formula unit, formation energy -834 kcal/mol

### MgMn4Fe2O12
Space group P1 (No. 1), 19 atoms in the conventional cell
Cell: a = 4.985 Å, b = 4.986 Å, c = 9.482 Å, α = 80.40 °, β = 84.44 °, γ = 60.24 °
Mg ×1 at 0.6716 0.7421 0.7463
Mn ×1 at 0.6561 0.1777 0.4911
Mn ×1 at 0.3261 0.3334 0.0080
Mn ×1 at 0.6579 0.6607 0.0294
Mn ×1 at 0.3216 0.8432 0.4911
Fe ×1 at 0.9924 0.0002 0.0082
Fe ×1 at 0.9908 0.5177 0.4638
O ×1 at 0.6379 0.3074 0.1151
O ×1 at 0.3596 0.6849 0.9030
O ×1 at 0.3504 0.5404 0.3873
O ×1 at 0.3453 0.1164 0.6022
O ×1 at 0.9738 0.8166 0.5978
O ×1 at 0.0001 0.6164 0.1167
O ×1 at 0.9791 0.3962 0.9027
O ×1 at 0.6494 0.0154 0.9030
O ×1 at 0.9936 0.1835 0.3872
O ×1 at 0.6308 0.9042 0.3846
O ×1 at 0.6477 0.4895 0.5976
O ×1 at 0.3283 0.9791 0.1151
Volume 201.7 Å³ per formula unit, formation energy -811 kcal/mol

### MgMn2Fe4O8
Space group P-1 (No. 2), 15 atoms in the conventional cell
Cell: a = 5.893 Å, b = 5.927 Å, c = 5.948 Å, α = 96.70 °, β = 109.10 °, γ = 119.52 °
Mg ×1 at 0.0000 0.0000 0.0000
Mn ×2 at 0.2698 0.1717 0.4827
Fe ×1 at 0.0000 0.5000 0.5000
Fe ×1 at 0.5000 0.5000 0.0000
Fe ×1 at 0.5000 0.0000 0.0000
Fe ×1 at 0.0000 0.5000 0.0000
O ×2 at 0.4258 0.7373 0.1846
O ×2 at 0.9477 0.2364 0.2264
O ×2 at 0.4484 0.2512 0.2198
O ×2 at 0.9364 0.7563 0.2483
Volume 160.8 Å³ per formula unit, formation energy -621 kcal/mol

### MgMn2Fe2O8
Space group P2 (No. 3), 13 atoms in the conventional cell
Cell: a = 4.726 Å, b = 5.566 Å, c = 4.847 Å, β = 92.72 °
Mg ×1 at 0.0000 0.9042 0.5000
Mn ×1 at 0.5000 0.1418 0.0000
Mn ×1 at 0.5000 0.8581 0.5000
Fe ×1 at 0.0000 0.6145 0.0000
Fe ×1 at 0.0000 0.3736 0.5000
O ×2 at 0.7168 0.8856 0.1843
O ×2 at 0.7203 0.1107 0.6754
O ×2 at 0.7633 0.3656 0.1617
O ×2 at 0.7742 0.6385 0.6570
Volume 127.3 Å³ per formula unit, formation energy -535 kcal/mol

### MgMn2Fe4O8
Space group P1 (No. 1), 15 atoms in the conventional cell
Cell: a = 5.952 Å, b = 5.979 Å, c = 6.021 Å, α = 105.08 °, β = 104.05 °, γ = 119.26 °
Mg ×1 at 0.3278 0.9623 0.8640
Mn ×1 at 0.8238 0.4385 0.3584
Mn ×1 at 0.5631 0.7017 0.3788
Fe ×1 at 0.9333 0.9901 0.0331
Fe ×1 at 0.1982 0.4089 0.7193
Fe ×1 at 0.8138 0.4405 0.8605
Fe ×1 at 0.3015 0.9628 0.3636
O ×1 at 0.7833 0.1632 0.5375
O ×1 at 0.3694 0.2194 0.6922
O ×1 at 0.2704 0.6795 0.0397
O ×1 at 0.2733 0.6575 0.5526
O ×1 at 0.8524 0.7378 0.1928
O ×1 at 0.7581 0.1724 0.0194
O ×1 at 0.8734 0.7361 0.7145
O ×1 at 0.3476 0.2293 0.1840
Volume 162.2 Å³ per formula unit, formation energy -631 kcal/mol

### MgMn4Fe2O8
Space group Imm2 (No. 44), 30 atoms in the conventional cell
Cell: a = 5.966 Å, b = 6.128 Å, c = 9.372 Å
Mg ×2 at 0.0000 0.5000 0.0290
Mn ×2 at 0.5000 0.5000 0.4710
Mn ×2 at 0.0000 0.5000 0.3152
Mn ×4 at 0.7779 0.0000 0.3204
Fe ×4 at 0.5000 0.7417 0.1208
O ×4 at 0.0000 0.2178 0.4145
O ×4 at 0.2624 0.5000 0.1518
O ×4 at 0.2758 0.0000 0.1108
O ×4 at 0.5000 0.2135 0.3641
Volume 171.3 Å³ per formula unit, formation energy -653 kcal/mol

### MgMn4Fe2O8
Space group C2/m (No. 12), 30 atoms in the conventional cell
Cell: a = 10.338 Å, b = 5.969 Å, c = 6.325 Å, β = 121.78 °
Mg ×2 at 0.5000 0.0000 0.5000
Mn ×4 at 0.1436 0.5000 0.9615
Mn ×2 at 0.5000 0.5000 0.5000
Mn ×2 at 0.5000 0.5000 0.0000
Fe ×4 at 0.2500 0.2500 0.5000
O ×8 at 0.5155 0.7576 0.2697
O ×4 at 0.2316 0.0000 0.6811
O ×4 at 0.2373 0.5000 0.7236
Volume 165.9 Å³ per formula unit, formation energy -679 kcal/mol

### MgMn4FeO8
Space group C2/m (No. 12), 28 atoms in the conventional cell
Cell: a = 10.454 Å, b = 5.870 Å, c = 6.159 Å, β = 126.12 °
Mg ×2 at 0.0000 0.0000 0.0000
Mn ×2 at 0.0000 0.5000 0.0000
Mn ×2 at 0.5000 0.5000 0.5000
Mn ×4 at 0.7500 0.2500 0.0000
Fe ×2 at 0.0000 0.5000 0.5000
O ×4 at 0.7469 0.0000 0.7910
O ×8 at 0.9751 0.7535 0.2196
O ×4 at 0.7494 0.5000 0.7974
Volume 152.7 Å³ per formula unit, formation energy -661 kcal/mol